Crystal structures (calculated, ±0.05 eV/atom)

Ho2Co3Si5
Space group C2/c (No. 15), 40 atoms in the conventional cell
Cell: a = 10.686 Å, b = 11.364 Å, c = 5.447 Å, β = 118.53 °
Ho ×8; neighbours 10 Si at 2.84–3.13 Å, 7 Co at 2.92–3.38 Å, 4 Ho at 3.75–4.13 Å
Co ×4; neighbours 6 Si at 2.33–2.62 Å, 2 Co at 2.72 Å, 4 Ho at 3.20–3.30 Å
Co ×8; neighbours 5 Si at 2.25–2.35 Å, 5 Ho at 2.92–3.38 Å, 1 Co at 2.98 Å
Si ×4; neighbours 3 Co at 2.35–2.62 Å, 2 Si at 2.49 Å, 4 Ho at 2.96–3.07 Å
Si ×4; neighbours 3 Co at 2.25–2.38 Å, 2 Si at 2.47 Å, 4 Ho at 2.95–3.13 Å
Si ×8; neighbours 3 Co at 2.27–2.37 Å, 2 Si at 2.47–2.49 Å, 4 Ho at 2.84–3.07 Å
Si ×4; neighbours 4 Co at 2.27–2.32 Å, 4 Ho at 2.90–3.12 Å
Volume 145.3 Å³ per formula unit, formation energy -0.758 eV/atom

HoCo2Si2
Space group I4/mmm (No. 139), 10 atoms in the conventional cell
Cell: a = 3.858 Å, c = 9.707 Å
Ho ×2; neighbours 10 Si at 2.99–3.62 Å, 8 Co at 3.10 Å, 4 Ho at 3.86 Å
Co ×4; neighbours 4 Si at 2.27 Å, 4 Co at 2.73 Å, 4 Ho at 3.10 Å
Si ×4; neighbours 4 Co at 2.27 Å, 1 Si at 2.46 Å, 5 Ho at 2.99–3.62 Å
Volume 72.3 Å³ per formula unit, formation energy -0.815 eV/atom
Same arrangement of atoms: NpCo2Si2, SmCu2Si2, ThCo2Ge2, DyIr2Si2

HoCoSi
Space group Pnma (No. 62), 12 atoms in the conventional cell
Cell: a = 6.799 Å, b = 4.127 Å, c = 7.012 Å
Ho ×4; neighbours 6 Co at 2.83–3.34 Å, 6 Si at 2.89–3.16 Å, 8 Ho at 3.39–4.80 Å
Co ×4; neighbours 4 Si at 2.37–2.55 Å, 6 Ho at 2.83–3.34 Å, 2 Co at 3.02 Å
Si ×4; neighbours 4 Co at 2.37–2.55 Å, 6 Ho at 2.89–3.16 Å
Volume 49.2 Å³ per formula unit, formation energy -0.760 eV/atom

Crystal structures (±0.05 eV per atom)

Ho5Co6Sn18
Space group I4_1/acd (No. 142), 232 atoms in the conventional cell, origin choice 2
Cell: a = 13.478 Å, c = 26.870 Å
Ho ×8 at 0.5000 0.7500 0.1250; neighbours 12 Sn at 3.26–3.34 Å, 6 Co at 3.41–3.44 Å
Ho ×32 at 0.8669 0.6121 0.1937; neighbours 3 Co at 2.96–3.01 Å, 10 Sn at 3.05–3.24 Å, 1 Ho at 4.28 Å
Co ×32 at 0.2449 0.7513 0.1253; neighbours 6 Sn at 2.56–2.71 Å, 3 Ho at 2.96–3.44 Å
Co ×16 at 0.0000 0.7500 0.2479; neighbours 6 Sn at 2.57–2.71 Å, 3 Ho at 2.97–3.41 Å
Sn ×16 at 0.1754 0.4254 0.1250; neighbours 2 Co at 2.58 Å, 5 Sn at 2.92–3.33 Å, 3 Ho at 3.21–3.34 Å
Sn ×32 at 0.3279 0.7570 0.0390; neighbours 2 Co at 2.57 Å, 6 Sn at 2.97–3.35 Å, 3 Ho at 3.22–3.28 Å
Sn ×32 at 0.3259 0.7482 0.2113; neighbours 2 Co at 2.56–2.59 Å, 5 Sn at 2.92–3.35 Å, 3 Ho at 3.19–3.30 Å
Sn ×16 at 0.3287 0.5787 0.1250; neighbours 2 Co at 2.59 Å, 5 Sn at 2.92–3.33 Å, 3 Ho at 3.21–3.26 Å
Sn ×32 at 0.0890 0.6630 0.1689; neighbours 3 Co at 2.68–2.71 Å, 3 Ho at 3.14–3.16 Å, 4 Sn at 3.35–3.47 Å
Sn ×16 at 0.7500 0.4559 0.5000; neighbours 2 Ho at 3.05 Å, 4 Sn at 3.06–3.47 Å
Volume 610.2 Å³ per formula unit, formation energy -13.53 eV per formula unit

Ho3Co6Sn5
Space group Immm (No. 71), 28 atoms in the conventional cell
Cell: a = 4.276 Å, b = 9.558 Å, c = 12.271 Å
Ho ×2 at 0.5000 0.0000 0.5000; neighbours 8 Co at 2.93–3.58 Å, 8 Sn at 3.40 Å, 4 Ho at 3.88–4.28 Å
Ho ×4 at 0.5000 0.0000 0.8163; neighbours 8 Co at 2.95–3.65 Å, 8 Sn at 3.11–3.28 Å, 4 Ho at 3.88–4.51 Å
Co ×4 at 0.5000 0.1991 0.0000; neighbours 4 Co at 2.53 Å, 4 Sn at 2.58–2.86 Å, 4 Ho at 2.95–3.58 Å
Co ×8 at 0.0000 0.7733 0.1085; neighbours 3 Co at 2.53–2.66 Å, 4 Sn at 2.54–2.71 Å, 4 Ho at 2.93–3.65 Å
Sn ×8 at 0.0000 0.8430 0.3225; neighbours 4 Co at 2.55–2.71 Å, 3 Sn at 3.00–3.30 Å, 5 Ho at 3.12–3.40 Å
Sn ×2 at 0.0000 0.0000 0.0000; neighbours 8 Co at 2.54–2.86 Å, 4 Ho at 3.11 Å
Volume 250.7 Å³ per formula unit, formation energy -6.23 eV per formula unit

CoI2
Space group P-3m1 (No. 164), 3 atoms in the conventional cell
Cell: a = 3.995 Å, c = 6.613 Å
Co ×1 at 0.0000 0.0000 0.5000; neighbours 6 I at 2.79 Å
I ×2 at 0.3333 0.6667 0.7370; neighbours 3 Co at 2.79 Å
Volume 91.4 Å³ per formula unit, formation energy -0.90 eV per formula unit
Same arrangement of atoms: ZrS2, MnBr2, TiCl2, MgCl2

Co3I
Space group P-1 (No. 2), 8 atoms in the conventional cell
Cell: a = 3.969 Å, b = 6.810 Å, c = 6.813 Å, α = 60.03 °, β = 89.82 °, γ = 89.95 °
Co ×2 at 0.7494 0.7322 0.3823; neighbours 6 Co at 2.37–2.42 Å, 1 I at 2.56 Å
Co ×2 at 0.7480 0.3857 0.7322; neighbours 6 Co at 2.37–2.42 Å, 1 I at 2.56 Å
Co ×2 at 0.7500 0.3821 0.3856; neighbours 6 Co at 2.37–2.42 Å, 1 I at 2.56 Å
I ×2 at 0.7502 0.1667 0.1665; neighbours 3 Co at 2.56 Å
Volume 79.8 Å³ per formula unit, formation energy 1.98 eV per formula unit